Crystal structures (calculated, ±3 kJ/mol per atom)

Li4VF6
Space group P-1 (No. 2), 22 atoms in the conventional cell
Cell: a = 2.929 Å, b = 7.842 Å, c = 9.830 Å, α = 83.88 °, β = 81.49 °, γ = 79.46 °
Li ×2 at 0.1668 0.7982 0.1994; neighbours 4 F at 1.79–1.90 Å
Li ×2 at 0.3034 0.3483 0.5328; neighbours 6 F at 1.86–2.25 Å
Li ×2 at 0.5201 0.1312 0.0722; neighbours 4 F at 1.81–1.97 Å
Li ×2 at 0.5319 0.6354 0.7183; neighbours 5 F at 1.87–2.10 Å
V ×1 at 0.0000 0.0000 0.5000; neighbours 6 F at 2.06 Å
V ×1 at 0.0000 0.5000 0.0000; neighbours 6 F at 2.05–2.08 Å
F ×2 at 0.6612 0.8979 0.1079; neighbours 4 Li at 1.81–1.97 Å
F ×2 at 0.8354 0.2117 0.6175; neighbours 3 Li at 1.79–1.96 Å, 1 V at 2.07 Å
F ×2 at 0.4897 0.1355 0.3870; neighbours 2 Li at 1.97–2.25 Å, 2 V at 2.06 Å
F ×2 at 0.6086 0.4247 0.8682; neighbours 2 Li at 1.90–2.10 Å, 2 V at 2.05–2.07 Å
F ×2 at 0.9409 0.2702 0.1224; neighbours 3 Li at 1.87–2.04 Å, 1 V at 2.08 Å
F ×2 at 0.1385 0.5590 0.6135; neighbours 5 Li at 1.86–2.19 Å
Volume 109.4 Å³ per formula unit, formation energy -3268 kJ/mol

LiVF4
Space group P1 (No. 1), 48 atoms in the conventional cell
Cell: a = 5.292 Å, b = 9.565 Å, c = 10.803 Å, α = 89.34 °, β = 88.98 °, γ = 88.82 °
Li ×1 at 0.3866 0.8151 0.1316; neighbours 4 F at 1.82–2.28 Å
Li ×1 at 0.2211 0.0379 0.3895; neighbours 4 F at 1.87–2.01 Å
Li ×1 at 0.8394 0.3532 0.3846; neighbours 4 F at 1.83–2.18 Å
Li ×1 at 0.3868 0.8174 0.6097; neighbours 5 F at 1.80–2.35 Å
Li ×1 at 0.8690 0.5891 0.5970; neighbours 5 F at 1.84–2.31 Å
Li ×1 at 0.1201 0.0240 0.8122; neighbours 4 F at 1.80–1.89 Å
Li ×1 at 0.6861 0.3849 0.8504; neighbours 4 F at 1.81–2.03 Å
Li ×1 at 0.2864 0.2117 0.9760; neighbours 6 F at 1.81–2.13 Å
V ×1 at 0.7835 0.0937 0.0609; neighbours 6 F at 1.87–2.04 Å
V ×1 at 0.3096 0.3248 0.2038; neighbours 6 F at 1.83–2.06 Å
V ×1 at 0.8505 0.8265 0.3154; neighbours 6 F at 1.83–2.09 Å
V ×1 at 0.3402 0.5831 0.4389; neighbours 6 F at 1.89–2.01 Å
V ×1 at 0.7137 0.0876 0.5700; neighbours 6 F at 1.81–2.05 Å
V ×1 at 0.1921 0.3276 0.6817; neighbours 6 F at 1.88–2.01 Å
V ×1 at 0.6764 0.8216 0.8282; neighbours 6 F at 1.90–2.04 Å
V ×1 at 0.1902 0.5760 0.9452; neighbours 6 F at 1.82–2.07 Å
F ×1 at 0.9017 0.4749 0.9486; neighbours 1 Li at 1.81 Å, 1 V at 1.82 Å
F ×1 at 0.3495 0.4129 0.0403; neighbours 2 V at 1.96–2.03 Å, 1 Li at 2.09 Å
F ×1 at 0.1700 0.6809 0.0859; neighbours 1 Li at 1.82 Å, 1 V at 1.83 Å
F ×1 at 0.4500 0.1551 0.1256; neighbours 1 Li at 1.92 Å, 2 V at 1.96 Å
F ×1 at 0.0005 0.2495 0.1137; neighbours 2 V at 1.99–2.06 Å, 1 Li at 2.13 Å
F ×1 at 0.6899 0.7413 0.1892; neighbours 1 V at 1.83 Å, 1 Li at 1.85 Å
F ×1 at 0.7644 0.0004 0.2196; neighbours 2 V at 1.93–2.00 Å
F ×1 at 0.1844 0.8881 0.2660; neighbours 2 Li at 1.92–1.98 Å, 1 V at 1.94 Å
F ×1 at 0.6227 0.3763 0.2523; neighbours 1 V at 1.83 Å, 1 Li at 1.86 Å
F ×1 at 0.2040 0.4958 0.2938; neighbours 2 V at 1.94–1.98 Å
F ×1 at 0.1692 0.2228 0.3358; neighbours 1 V at 1.87 Å, 2 Li at 1.87–2.18 Å
F ×1 at 0.5288 0.7549 0.4101; neighbours 2 V at 1.96–2.09 Å, 1 Li at 2.35 Å
F ×1 at 0.0082 0.6828 0.4109; neighbours 2 V at 1.90–2.01 Å, 1 Li at 2.31 Å
F ×1 at 0.6685 0.1968 0.4334; neighbours 1 V at 1.81 Å, 1 Li at 1.83 Å
F ×1 at 0.9026 0.9528 0.4583; neighbours 2 V at 2.00–2.02 Å, 1 Li at 2.01 Å
F ×1 at 0.4171 0.9900 0.5350; neighbours 2 Li at 1.84–1.94 Å, 1 V at 1.89 Å
F ×1 at 0.6553 0.4990 0.4798; neighbours 1 V at 1.89 Å, 2 Li at 1.93–1.97 Å
F ×1 at 0.1891 0.4150 0.5188; neighbours 2 V at 1.94–1.99 Å
F ×1 at 0.2386 0.6508 0.5972; neighbours 2 Li at 1.80–2.05 Å, 1 V at 1.90 Å
F ×1 at 0.0304 0.1752 0.5946; neighbours 2 V at 1.91–1.96 Å
F ×1 at 0.5150 0.2320 0.6642; neighbours 2 V at 1.93–2.00 Å
F ×1 at 0.6899 0.7329 0.6717; neighbours 2 Li at 1.84–1.91 Å, 1 V at 1.90 Å
F ×1 at 0.8222 0.9846 0.7285; neighbours 1 Li at 1.88 Å, 2 V at 2.04 Å
F ×1 at 0.3666 0.9005 0.7693; neighbours 2 Li at 1.80–1.91 Å, 1 V at 1.91 Å
F ×1 at 0.8846 0.4279 0.7062; neighbours 1 V at 1.89 Å, 2 Li at 1.91–1.93 Å
F ×1 at 0.3427 0.4621 0.7993; neighbours 2 V at 2.01–2.07 Å, 1 Li at 2.03 Å
F ×1 at 0.1428 0.2173 0.8250; neighbours 2 Li at 1.81–1.86 Å, 1 V at 1.88 Å
F ×1 at 0.9972 0.7365 0.8621; neighbours 2 V at 1.91–2.04 Å
F ×1 at 0.5084 0.6690 0.9115; neighbours 2 V at 1.93–1.95 Å
F ×1 at 0.6562 0.1997 0.9248; neighbours 1 V at 1.90 Å, 2 Li at 1.95–2.03 Å
F ×1 at 0.6232 0.9250 0.9828; neighbours 2 V at 1.96–2.04 Å, 1 Li at 2.28 Å
F ×1 at 0.0824 0.0255 0.9861; neighbours 1 V at 1.87 Å, 2 Li at 1.89–2.10 Å
Volume 68.3 Å³ per formula unit, formation energy -1801 kJ/mol

LiVF6
Space group P4_2nm (No. 102), 16 atoms in the conventional cell
Cell: a = 4.699 Å, c = 8.450 Å
Li ×2 at 0.0000 0.0000 0.3511; neighbours 6 F at 1.94–2.07 Å
V ×2 at 0.0000 0.0000 0.9953; neighbours 6 F at 1.77 Å
F ×4 at 0.1791 0.8209 0.1509; neighbours 1 V at 1.77 Å, 1 Li at 2.07 Å
F ×4 at 0.1966 0.8034 0.8544; neighbours 1 V at 1.77 Å, 1 Li at 2.02 Å
F ×4 at 0.2329 0.7671 0.4892; neighbours 1 V at 1.78 Å, 1 Li at 1.94 Å
Volume 93.3 Å³ per formula unit, formation energy -2144 kJ/mol

LiVF5
Space group P2_1/c (No. 14), 28 atoms in the conventional cell
Cell: a = 5.044 Å, b = 7.217 Å, c = 10.262 Å, β = 106.42 °
Li ×4 at 0.4499 0.9747 0.1287; neighbours 5 F at 1.87–2.03 Å
V ×4 at 0.9010 0.1885 0.6413; neighbours 5 F at 1.71–1.87 Å
F ×4 at 0.7279 0.1979 0.7703; neighbours 1 V at 1.78 Å, 1 Li at 1.99 Å
F ×4 at 0.1933 0.0710 0.7591; neighbours 1 V at 1.83 Å, 1 Li at 1.87 Å
F ×4 at 0.1366 0.1478 0.1137; neighbours 1 V at 1.75 Å, 1 Li at 1.99 Å
F ×4 at 0.6195 0.1654 0.0315; neighbours 1 V at 1.87 Å, 2 Li at 1.88–2.03 Å
F ×4 at 0.7853 0.9907 0.5514; neighbours 1 V at 1.71 Å
Volume 89.6 Å³ per formula unit, formation energy -1993 kJ/mol